Crystal structure (computed, ±0.7 kcal/mol per atom)

MoW3Te2Se4S2
Space group P3m1 (No. 156), 12 atoms in the conventional cell
Cell: a = 3.298 Å, c = 35.362 Å
Te ×1 at 0.0000 0.0000 0.3396; neighbours 3 W at 2.69 Å, 6 Te at 3.30 Å
Te ×1 at 0.0000 0.0000 0.2325; neighbours 3 W at 2.69 Å, 6 Te at 3.30 Å
Mo ×1 at 0.0000 0.0000 0.0934; neighbours 6 Se at 2.52 Å
W ×1 at 0.0000 0.0000 0.4732; neighbours 6 S at 2.44 Å
W ×1 at 0.3333 0.6667 0.2860; neighbours 6 Te at 2.69 Å, 6 W at 3.30 Å
W ×1 at 0.3333 0.6667 0.6502; neighbours 6 Se at 2.53 Å
Se ×1 at 0.0000 0.0000 0.6972; neighbours 3 W at 2.53 Å
Se ×1 at 0.3333 0.6667 0.0466; neighbours 3 Mo at 2.52 Å
Se ×1 at 0.3333 0.6667 0.1404; neighbours 3 Mo at 2.53 Å
Se ×1 at 0.0000 0.0000 0.6032; neighbours 3 W at 2.53 Å
S ×1 at 0.3333 0.6667 0.4302; neighbours 3 W at 2.44 Å
S ×1 at 0.3333 0.6667 0.5162; neighbours 3 W at 2.44 Å
Volume 333.2 Å³ per formula unit, formation energy -150 kcal/mol